# Relaxed crystal structures (calculated, machine-learned potential, ±0.05 eV per atom)

### Tm5Re2O12
Space group C2/m (No. 12), 38 atoms in the conventional cell
Cell: a = 12.229 Å, b = 5.580 Å, c = 7.379 Å, β = 107.82 °
Tm ×4 at 0.3036 0.5000 0.6416
Tm ×4 at 0.1866 0.0000 0.8270
Tm ×2 at 0.0000 0.5000 0.5000
Re ×4 at 0.0000 0.2846 0.0000
O ×8 at 0.1670 0.2445 0.0863
O ×8 at 0.3467 0.2519 0.4273
O ×4 at 0.0009 0.0000 0.1800
O ×4 at 0.4981 0.0000 0.2069
Volume 239.7 Å³ per formula unit, formation energy -60.62 eV per formula unit

---

### NaNdSe2
Space group R-3m (No. 166), 12 atoms in the conventional cell
Cell: a = 4.222 Å, c = 20.604 Å
Na ×3 at 0.6667 0.3333 0.8333
Nd ×3 at 0.0000 0.0000 0.0000
Se ×6 at 0.0000 0.0000 0.7458
Volume 106.0 Å³ per formula unit, formation energy -7.82 eV per formula unit
Same arrangement of atoms: SmYSe2, LiTaN2, Y2AsS, LaErSe2

---

### MgEu5
Space group P-62m (No. 189), 6 atoms in the conventional cell
Cell: a = 6.787 Å, c = 6.303 Å
Eu ×2 at 0.3333 0.6667 0.5000
Eu ×3 at 0.0000 0.6817 0.0000
Mg ×1 at 0.0000 0.0000 0.5000
Volume 251.5 Å³ per formula unit, formation energy 0.11 eV per formula unit
Same arrangement of atoms: MgY5, MgAu5, MgSn5, MgYb5